Li6CoMn3O10 polymorphs (calculated, ±13 kJ/mol)

a) P1, 165.8 Å³ per formula unit, energy above the lowest 33.3 kJ/mol; a = 2.852 Å, b = 7.602 Å, c = 8.007 Å, α = 104.6 °, β = 90.1 °, γ = 98.9 °
   Li: 6 O at 1.93–2.40 Å
   Mn: 6 O at 1.78–2.14 Å
   Co: 6 O at 1.91–1.94 Å
   O: 1 to 3 Mn at 1.78–2.14 Å, 3 to 5 Li at 1.93–2.40 Å, 0 to 2 Co at 1.91–1.94 Å

b) P1, 164.6 Å³ per formula unit, energy above the lowest 2.8 kJ/mol; a = 4.970 Å, b = 5.749 Å, c = 6.374 Å, α = 104.2 °, β = 96.8 °, γ = 107.6 °
   Li: 6 O at 2.00–2.28 Å
   Mn: 6 O at 1.88–2.09 Å, 0 to 1 Mn at 2.79 Å
   Co: 6 O at 1.90–1.95 Å
   O: 1 to 2 Mn at 1.88–2.09 Å, 3 to 4 Li at 2.00–2.28 Å, 0 to 1 Co at 1.90–1.95 Å

c) P1, 165.4 Å³ per formula unit, energy above the lowest 0.0 kJ/mol; a = 4.883 Å, b = 4.980 Å, c = 7.539 Å, α = 83.2 °, β = 72.1 °, γ = 71.5 °
   Li: 6 O at 1.94–2.44 Å
   Mn: 6 O at 1.85–2.15 Å, 1 to 2 Mn at 2.81 Å
   Co: 6 O at 1.89–1.97 Å
   O: 1 to 2 Mn at 1.85–2.15 Å, 3 to 4 Li at 1.94–2.44 Å, 0 to 1 Co at 1.89–1.97 Å

---

Li6CuF8 polymorphs (±7 meV/atom)

A) C2/m, 136.0 Å³ per formula unit, energy above the lowest 12 meV/atom; a = 9.866 Å, b = 5.578 Å, c = 5.817 Å, β = 121.8 °
   Li (0.346, 0.500, 0.035): 4 F at 1.74–1.95 Å
   Li (0.500, 0.000, 0.500): 6 F at 1.86–2.06 Å
   Li (0.500, 0.500, 0.500): 6 F at 1.92–2.09 Å
   Li (0.250, 0.750, 0.500): 6 F at 1.86–2.11 Å
   Cu (0.000, 0.500, 0.000): 6 F at 1.94–2.28 Å
   F (0.000, 0.254, 0.235): 1 Cu at 1.94 Å, 4 Li at 1.95–2.11 Å
   F (0.222, 0.500, 0.683): 4 Li at 1.74–1.86 Å
   F (0.272, 0.500, 0.271): 4 Li at 1.87–2.02 Å, 1 Cu at 2.28 Å
B) I4/mmm, 133.7 Å³ per formula unit, energy above the lowest 0 meV/atom; a = 5.652 Å, c = 8.374 Å
   Li (0.250, 0.750, 0.750): 6 F at 2.00–2.10 Å
   Li (0.000, 0.500, 0.000): 6 F at 2.00–2.09 Å
   Cu (0.000, 0.000, 0.000): 6 F at 1.91–2.11 Å
   F (0.000, 0.500, 0.750): 6 Li at 2.00–2.09 Å
   F (0.262, 0.262, 0.500): 1 Cu at 1.91 Å, 4 Li at 2.00–2.10 Å
   F (0.000, 0.000, 0.748): 4 Li at 2.00 Å, 1 Cu at 2.11 Å

---

Li6Fe3P8O29 polymorphs (±7 kcal/mol)

A) Cc, 563.5 Å³ per formula unit, energy above the lowest 7.5 kcal/mol; a = 17.007 Å, b = 9.751 Å, c = 13.600 Å, β = 92.0 °
   Li: 4 O at 1.84–2.15 Å
   Fe: 6 O at 1.80–2.09 Å
   P: 4 O at 1.47–1.60 Å
   O: 1 to 2 P at 1.47–1.60 Å, 0 to 2 Li at 1.84–2.15 Å, 0 to 1 Fe at 1.80–2.09 Å
B) P1, 565.2 Å³ per formula unit, energy above the lowest 0.0 kcal/mol; a = 9.795 Å, b = 9.800 Å, c = 13.528 Å, α = 90.5 °, β = 90.0 °, γ = 119.5 °
   Li: 4 O at 1.83–2.23 Å
   Fe: 6 O at 1.89–2.14 Å
   P: 4 O at 1.47–1.63 Å
   O: 1 to 2 P at 1.47–1.63 Å, 0 to 1 Fe at 1.89–2.14 Å, 0 to 2 Li at 1.83–2.23 Å

---

Li6FeO5F polymorphs (±8 kJ/mol)

1) P1, 131.2 Å³ per formula unit, energy above the lowest 18.7 kJ/mol
   Li: 3 to 4 O at 1.81–2.24 Å, 0 to 1 F at 1.76–1.94 Å
   Fe: 4 O at 1.70–1.74 Å
   O: 0 to 1 Fe at 1.70–1.74 Å, 3 to 6 Li at 1.81–2.24 Å
   F: 4 Li at 1.76–1.94 Å
2) P1, 119.4 Å³ per formula unit, energy above the lowest 0.0 kJ/mol
   Li: 3 to 4 O at 1.88–2.31 Å, 0 to 1 F at 1.82–2.07 Å
   Fe: 5 O at 1.73–1.86 Å, 1 F at 2.35 Å
   O: 1 Fe at 1.73–1.86 Å, 4 to 5 Li at 1.88–2.31 Å
   F: 4 Li at 1.82–2.07 Å, 1 Fe at 2.35 Å

---

Li6FeS4 polymorphs (±7 kJ/mol)

A) P4_2/nmc, 180.2 Å³ per formula unit, relative energy 0.0 kJ/mol; a = 7.934 Å, c = 5.724 Å
   Li: 4 S at 2.39–2.50 Å
   Fe: 4 S at 2.38 Å
   S: 1 Fe at 2.38 Å, 6 Li at 2.39–2.50 Å
B) Cm, 164.2 Å³ per formula unit, relative energy 59.6 kJ/mol; a = 14.185 Å, b = 3.712 Å, c = 7.198 Å, β = 120.0 °
   Li: 4 to 5 S at 2.36–2.87 Å
   Fe: 4 S at 2.30–2.59 Å
   S: 0 to 2 Fe at 2.30–2.59 Å, 6 to 8 Li at 2.36–2.87 Å
C) P6_3mc, 175.9 Å³ per formula unit, relative energy 55.3 kJ/mol; a = 8.055 Å, c = 6.262 Å
   Li: 3 to 4 S at 2.39–2.64 Å
   Fe: 4 S at 2.31 Å
   S: 1 Fe at 2.31 Å, 5 to 6 Li at 2.39–2.64 Å

---

Li6Mn2O5F2 polymorphs (±2 kcal/mol)

A) Pc, 137.6 Å³ per formula unit, energy above the lowest 0.0 kcal/mol; a = 5.006 Å, b = 5.897 Å, c = 9.803 Å, β = 108.1 °
   Li: 2 to 4 O at 1.87–2.14 Å, 1 to 2 F at 1.85–2.33 Å
   Mn: 4 O at 1.85–2.00 Å, 2 F at 2.11–2.27 Å
   O: 1 to 2 Mn at 1.85–2.00 Å, 3 to 5 Li at 1.87–2.14 Å
   F: 4 Li at 1.85–2.33 Å, 2 Mn at 2.11–2.27 Å

B) P-1, 140.3 Å³ per formula unit, energy above the lowest 4.5 kcal/mol; a = 5.748 Å, b = 5.763 Å, c = 9.740 Å, α = 96.0 °, β = 93.3 °, γ = 118.2 °
   Li: 3 to 4 O at 1.88–2.19 Å, 1 F at 2.02–2.16 Å
   Mn: 4 O at 1.84–2.18 Å, 2 F at 2.04–2.32 Å
   O: 1 to 2 Mn at 1.84–2.18 Å, 4 to 5 Li at 1.88–2.19 Å
   F: 3 Li at 2.02–2.16 Å, 2 Mn at 2.04–2.32 Å